# Crystal structure (calculated, from a machine-learned potential, ±0.03 eV per atom)

### Cs4BiSbCl12
Space group I4_1/amd (No. 141), 72 atoms in the conventional cell
Cell: a = 10.321 Å, c = 20.787 Å
Cs ×16; neighbours 12 Cl at 3.49–3.82 Å
Bi ×4; neighbours 6 Cl at 2.69 Å
Sb ×4; neighbours 6 Cl at 2.37 Å
Cl ×16; neighbours 1 Bi at 2.70 Å, 4 Cs at 3.59 Å
Cl ×8; neighbours 1 Bi at 2.69 Å, 4 Cs at 3.49 Å
Cl ×8; neighbours 1 Sb at 2.37 Å, 4 Cs at 3.82 Å
Cl ×16; neighbours 1 Sb at 2.37 Å, 4 Cs at 3.70–3.82 Å
Volume 553.6 Å³ per formula unit, formation energy -29.33 eV per formula unit
Same arrangement of atoms: Cs4TlSbCl12